## Lowest-energy products of mixtures of solids, 0 K (computed)

BeTe + Al: no products of lower energy found
SiSe2 + Lu2Se3: no products of lower energy found
BeCl2 + EuCl2: no products of lower energy found
2 AsCl3 + 3 Sr → 2 As + 3 SrCl2   -1861 ± 20 kJ/mol
Na2Te + Pr2Te3 → 2 NaPrTe2   -50 ± 20 kJ/mol
7 Gd2Te3 + 14 Lu → 14 GdTe + Lu11Te4 + 3 LuTe   -582 ± 150 kJ/mol
Rb2S + Fe: no products of lower energy found
CrCl3 + Ho → Cr + HoCl3   -414 ± 10 kJ/mol
LiCl + TmCl3: no products of lower energy found
10 Eu2O3 + 15 Ti → 14 EuO + 4 Ti3O + 3 Eu2TiO4   -900 ± 80 kJ/mol